Crystal structures (calculated, ±0.7 kcal/mol per atom)

### Na3FeP2O8
Space group C2/c (No. 15), 56 atoms in the conventional cell
Cell: a = 9.047 Å, b = 5.005 Å, c = 13.749 Å, β = 91.63 °
Na ×4 at 0.0000 0.9488 0.7500; neighbours 6 O at 2.31–2.79 Å
Na ×8 at 0.1692 0.4556 0.6336; neighbours 9 O at 2.28–3.03 Å
Fe ×4 at 0.5000 0.5000 0.0000; neighbours 6 O at 1.97–2.06 Å
P ×8 at 0.3309 0.9780 0.6130; neighbours 4 O at 1.51–1.55 Å
O ×8 at 0.3302 0.6034 0.4148; neighbours 1 P at 1.55 Å, 1 Fe at 1.97 Å, 3 Na at 2.31–2.88 Å
O ×8 at 0.0756 0.7823 0.3845; neighbours 1 P at 1.55 Å, 1 Fe at 2.06 Å, 3 Na at 2.37–2.67 Å
O ×8 at 0.1103 0.3293 0.4638; neighbours 1 P at 1.54 Å, 1 Fe at 2.00 Å, 3 Na at 2.46–3.03 Å
O ×8 at 0.1666 0.6145 0.7892; neighbours 1 P at 1.51 Å, 3 Na at 2.28–2.48 Å
Volume 155.6 Å³ per formula unit, formation energy -784 kcal/mol

### Li2Fe2P3O12
Space group P-1 (No. 2), 38 atoms in the conventional cell
Cell: a = 8.186 Å, b = 8.275 Å, c = 8.590 Å, α = 62.31 °, β = 89.37 °, γ = 61.07 °
Li ×2 at 0.0359 0.2524 0.5736; neighbours 5 O at 1.90–2.49 Å
Li ×2 at 0.4204 0.3463 0.8402; neighbours 4 O at 1.89–2.47 Å
Fe ×2 at 0.3431 0.8082 0.5482; neighbours 6 O at 1.83–2.08 Å
Fe ×2 at 0.1447 0.2110 0.9325; neighbours 6 O at 1.90–2.05 Å
P ×2 at 0.7500 0.2854 0.7418; neighbours 4 O at 1.51–1.58 Å
P ×2 at 0.4713 0.9881 0.7501; neighbours 4 O at 1.52–1.55 Å
P ×2 at 0.0487 0.7081 0.7462; neighbours 4 O at 1.50–1.57 Å
O ×2 at 0.2259 0.9078 0.0847; neighbours 1 P at 1.52 Å, 1 Fe at 1.95 Å, 1 Li at 2.47 Å
O ×2 at 0.9992 0.3004 0.0820; neighbours 1 P at 1.50 Å, 1 Fe at 1.90 Å
O ×2 at 0.5448 0.4748 0.6897; neighbours 1 P at 1.51 Å, 1 Li at 1.89 Å, 1 Fe at 2.08 Å
O ×2 at 0.3919 0.1541 0.0580; neighbours 1 P at 1.52 Å, 1 Li at 1.92 Å, 1 Fe at 2.03 Å
O ×2 at 0.7932 0.2349 0.5842; neighbours 1 P at 1.58 Å, 1 Fe at 1.86 Å, 1 Li at 2.06 Å
O ×2 at 0.9051 0.3331 0.7563; neighbours 1 P at 1.52 Å, 1 Fe at 1.97 Å, 1 Li at 2.07 Å
O ×2 at 0.4898 0.8432 0.6790; neighbours 1 P at 1.53 Å, 1 Fe at 1.86 Å
O ×2 at 0.2645 0.1261 0.7509; neighbours 1 P at 1.52 Å, 1 Li at 1.90 Å, 1 Fe at 2.05 Å
O ×2 at 0.1348 0.4906 0.7581; neighbours 1 P at 1.53 Å, 2 Li at 1.99–2.49 Å, 1 Fe at 2.05 Å
O ×2 at 0.1247 0.1258 0.4235; neighbours 1 P at 1.52 Å, 1 Li at 1.95 Å, 1 Fe at 2.03 Å
O ×2 at 0.7850 0.2451 0.2724; neighbours 1 P at 1.57 Å, 1 Fe at 1.86 Å
O ×2 at 0.4745 0.8475 0.3736; neighbours 1 P at 1.55 Å, 1 Fe at 1.83 Å
Volume 216.7 Å³ per formula unit, formation energy -980 kcal/mol